Relaxed crystal structures (calculated, machine-learned potential, ±0.7 kcal/mol per atom)

### Ag2MgFe2O4
Space group Cm (No. 8), 18 atoms in the conventional cell
Cell: a = 5.304 Å, b = 3.062 Å, c = 14.468 Å, β = 97.19 °
Mg ×2 at 0.8562 0.0000 0.1354; neighbours 3 O at 1.97 Å
Fe ×2 at 0.9873 0.0000 0.5225; neighbours 6 O at 2.01–2.06 Å
Fe ×2 at 0.1227 0.0000 0.9422; neighbours 4 O at 1.91–1.95 Å
Ag ×2 at 0.7486 0.5000 0.3011; neighbours 1 O at 2.22 Å
Ag ×2 at 0.2229 0.5000 0.7377; neighbours 2 O at 2.04–2.12 Å
O ×2 at 0.1789 0.5000 0.5955; neighbours 1 Ag at 2.04 Å, 3 Fe at 2.06 Å
O ×2 at 0.6690 0.5000 0.0755; neighbours 1 Fe at 1.91 Å, 3 Mg at 1.97 Å
O ×2 at 0.7978 0.5000 0.4556; neighbours 3 Fe at 2.01 Å, 1 Ag at 2.22 Å
O ×2 at 0.2701 0.5000 0.8856; neighbours 3 Fe at 1.95 Å, 1 Ag at 2.12 Å
Volume 116.5 Å³ per formula unit, formation energy -263 kcal/mol

---

### Ag2MgFe2O4
Space group Cm (No. 8), 18 atoms in the conventional cell
Cell: a = 5.217 Å, b = 3.013 Å, c = 14.168 Å, β = 90.14 °
Mg ×2 at 0.0011 0.0000 0.8626; neighbours 3 O at 2.06 Å
Fe ×2 at 0.5004 0.5000 0.4774; neighbours 6 O at 2.00–2.04 Å
Fe ×2 at 0.9995 0.0000 0.0476; neighbours 6 O at 1.95–2.31 Å
Ag ×2 at 0.3334 0.0000 0.2582; neighbours 2 O at 2.05–2.10 Å
Ag ×2 at 0.6670 0.0000 0.7025; neighbours 1 O at 2.20 Å
O ×2 at 0.6675 0.0000 0.5474; neighbours 3 Fe at 2.00 Å, 1 Ag at 2.20 Å
O ×2 at 0.3332 0.0000 0.1099; neighbours 3 Fe at 1.95 Å, 1 Ag at 2.10 Å
O ×2 at 0.3332 0.0000 0.4029; neighbours 3 Fe at 2.03 Å, 1 Ag at 2.05 Å
O ×2 at 0.6679 0.0000 0.9405; neighbours 3 Mg at 2.06 Å, 3 Fe at 2.30 Å
Volume 111.4 Å³ per formula unit, formation energy -256 kcal/mol

---

### Ag2MgFe2O4
Space group R3m (No. 160), 27 atoms in the conventional cell
Cell: a = 3.024 Å, c = 42.036 Å
Mg ×3 at 0.0000 0.0000 0.1806; neighbours 3 O at 2.04 Å
Fe ×3 at 0.0000 0.0000 0.0517; neighbours 6 O at 2.01–2.04 Å
Fe ×3 at 0.0000 0.0000 0.9069; neighbours 6 O at 1.96–2.27 Å
Ag ×3 at 0.6667 0.3333 0.1273; neighbours 1 O at 2.19 Å
Ag ×3 at 0.3333 0.6667 0.9780; neighbours 2 O at 2.05–2.10 Å
O ×3 at 0.3333 0.6667 0.0267; neighbours 3 Fe at 2.04 Å, 1 Ag at 2.05 Å
O ×3 at 0.3333 0.6667 0.2057; neighbours 3 Mg at 2.04 Å, 3 Fe at 2.27 Å
O ×3 at 0.6667 0.3333 0.0752; neighbours 3 Fe at 2.01 Å, 1 Ag at 2.19 Å
O ×3 at 0.3333 0.6667 0.9280; neighbours 3 Fe at 1.96 Å, 1 Ag at 2.10 Å
Volume 111.0 Å³ per formula unit, formation energy -263 kcal/mol

---

### RbAg2MgFeV2O8
Space group P1 (No. 1), 15 atoms in the conventional cell
Cell: a = 5.291 Å, b = 5.326 Å, c = 8.689 Å, α = 94.43 °, β = 98.59 °, γ = 115.96 °
Rb ×1 at 0.3045 0.1437 0.0590; neighbours 9 O at 2.77–3.67 Å
Mg ×1 at 0.6549 0.6616 0.8544; neighbours 4 O at 1.95–2.01 Å
V ×1 at 0.9676 0.6364 0.2605; neighbours 4 O at 1.69–1.75 Å
V ×1 at 0.9899 0.3538 0.7408; neighbours 4 O at 1.74–1.85 Å
Fe ×1 at 0.4199 0.3904 0.4704; neighbours 5 O at 1.93–2.24 Å
Ag ×1 at 0.2367 0.9212 0.6448; neighbours 4 O at 2.30–2.60 Å
Ag ×1 at 0.6758 0.9757 0.4122; neighbours 3 O at 2.32–2.40 Å
O ×1 at 0.0935 0.9803 0.3551; neighbours 1 V at 1.73 Å, 1 Fe at 2.14 Å, 2 Ag at 2.33–2.60 Å, 1 Rb at 3.00 Å
O ×1 at 0.2506 0.5633 0.2756; neighbours 1 V at 1.69 Å, 1 Fe at 2.24 Å, 1 Ag at 2.40 Å, 2 Rb at 2.95–3.67 Å
O ×1 at 0.6947 0.3943 0.3423; neighbours 1 V at 1.75 Å, 1 Fe at 1.95 Å, 1 Ag at 2.32 Å, 1 Rb at 2.77 Å
O ×1 at 0.8984 1.0000 0.7760; neighbours 1 V at 1.79 Å, 1 Mg at 1.95 Å, 1 Ag at 2.42 Å, 1 Rb at 2.82 Å
O ×1 at 0.6477 0.3743 0.6905; neighbours 1 V at 1.85 Å, 1 Mg at 1.99 Å, 1 Fe at 2.13 Å, 1 Ag at 2.39 Å
O ×1 at 0.1621 0.4644 0.5795; neighbours 1 V at 1.78 Å, 1 Fe at 1.93 Å, 1 Ag at 2.30 Å
O ×1 at 0.8287 0.6187 0.0665; neighbours 1 V at 1.71 Å, 1 Mg at 2.01 Å, 2 Rb at 2.81–2.84 Å
O ×1 at 0.2732 0.5845 0.8919; neighbours 1 V at 1.74 Å, 1 Mg at 1.96 Å, 2 Rb at 2.91–3.14 Å
Volume 214.8 Å³ per formula unit, formation energy -636 kcal/mol

---

### AgMgFeS2
Space group R3m (No. 160), 15 atoms in the conventional cell
Cell: a = 3.486 Å, c = 26.730 Å
Mg ×3 at 0.0000 0.0000 0.5648; neighbours 3 S at 2.50 Å
Fe ×3 at 0.6667 0.3333 0.3479; neighbours 6 S at 2.34–2.59 Å
Ag ×3 at 0.3333 0.6667 0.4867; neighbours 1 S at 2.51 Å
S ×3 at 0.3333 0.6667 0.3926; neighbours 3 Fe at 2.34 Å, 1 Ag at 2.51 Å
S ×3 at 0.6667 0.3333 0.6204; neighbours 3 Mg at 2.50 Å, 3 Fe at 2.59 Å
Volume 93.7 Å³ per formula unit, formation energy -53 kcal/mol

---

### AgMgFeS2
Space group R3m (No. 160), 15 atoms in the conventional cell
Cell: a = 3.475 Å, c = 26.902 Å
Mg ×3 at 0.0000 0.0000 0.0803; neighbours 3 S at 2.50 Å
Fe ×3 at 0.6667 0.3333 0.2964; neighbours 6 S at 2.33–2.61 Å
Ag ×3 at 0.3333 0.6667 0.1588; neighbours 1 S at 2.52 Å
S ×3 at 0.3333 0.6667 0.2524; neighbours 3 Fe at 2.33 Å, 1 Ag at 2.52 Å
S ×3 at 0.3333 0.6667 0.0248; neighbours 3 Mg at 2.50 Å, 3 Fe at 2.61 Å
Volume 93.8 Å³ per formula unit, formation energy -52 kcal/mol
Same arrangement of atoms: MgCuFeO2

Relaxed crystal structures (±0.03 eV/atom)

Ag2MgFeSnS4
Space group P1 (No. 1), 9 atoms in the conventional cell
Cell: a = 6.114 Å, b = 6.218 Å, c = 6.445 Å, α = 114.07 °, β = 115.86 °, γ = 95.46 °
Mg ×1 at 0.0519 0.9480 0.5220; neighbours 4 S at 2.46–2.52 Å
Fe ×1 at 0.0045 0.0209 0.0243; neighbours 4 S at 2.35–2.44 Å
Ag ×1 at 0.3081 0.5707 0.3665; neighbours 4 S at 2.43–2.82 Å
Ag ×1 at 0.6697 0.3010 0.5161; neighbours 4 S at 2.57–2.73 Å
Sn ×1 at 0.4272 0.5968 0.9732; neighbours 4 S at 2.68–3.15 Å
S ×1 at 0.8999 0.6488 0.0423; neighbours 1 Fe at 2.40 Å, 1 Mg at 2.52 Å, 1 Sn at 2.69 Å, 2 Ag at 2.71–2.73 Å
S ×1 at 0.0738 0.3092 0.4520; neighbours 1 Fe at 2.41 Å, 2 Ag at 2.45–2.68 Å, 1 Mg at 2.47 Å, 1 Sn at 2.68 Å
S ×1 at 0.6897 0.9288 0.5961; neighbours 1 Fe at 2.35 Å, 2 Ag at 2.43–2.57 Å, 1 Mg at 2.46 Å, 1 Sn at 3.15 Å
S ×1 at 0.3751 0.1758 0.0074; neighbours 1 Fe at 2.44 Å, 1 Mg at 2.48 Å, 2 Ag at 2.66–2.82 Å, 1 Sn at 2.72 Å
Volume 189.8 Å³ per formula unit, formation energy -0.477 eV/atom

Ag2MgFeSnS4
Space group P1 (No. 1), 9 atoms in the conventional cell
Cell: a = 6.225 Å, b = 6.473 Å, c = 6.638 Å, α = 119.01 °, β = 100.16 °, γ = 106.85 °
Mg ×1 at 0.4244 0.2194 0.2285; neighbours 4 S at 2.40–2.49 Å
Fe ×1 at 0.8962 0.8657 0.9079; neighbours 4 S at 2.27–2.52 Å
Ag ×1 at 0.0443 0.6831 0.4495; neighbours 4 S at 2.43–3.02 Å
Ag ×1 at 0.2634 0.5419 0.8167; neighbours 3 S at 2.47–2.57 Å
Sn ×1 at 0.6023 0.1378 0.7421; neighbours 3 S at 2.59–2.69 Å
S ×1 at 0.7921 0.2133 0.1664; neighbours 1 Mg at 2.40 Å, 1 Ag at 2.43 Å, 1 Fe at 2.43 Å, 1 Sn at 2.59 Å
S ×1 at 0.5112 0.6432 0.5926; neighbours 1 Fe at 2.35 Å, 1 Mg at 2.43 Å, 2 Ag at 2.49–3.02 Å, 1 Sn at 2.69 Å
S ×1 at 0.1498 0.8176 0.1540; neighbours 1 Fe at 2.27 Å, 1 Mg at 2.41 Å, 2 Ag at 2.47–2.61 Å
S ×1 at 0.2017 0.1371 0.8265; neighbours 2 Ag at 2.49–2.57 Å, 1 Mg at 2.49 Å, 1 Fe at 2.52 Å, 1 Sn at 2.65 Å
Volume 207.2 Å³ per formula unit, formation energy -0.513 eV/atom

NaAgMn2FeP3O12
Space group P1 (No. 1), 40 atoms in the conventional cell
Cell: a = 7.499 Å, b = 9.073 Å, c = 9.836 Å, α = 66.37 °, β = 72.00 °, γ = 77.06 °
Na ×1 at 0.2704 0.4324 0.1590; neighbours 5 O at 2.25–2.69 Å
Na ×1 at 0.6038 0.6676 0.8228; neighbours 6 O at 2.25–3.00 Å
Mn ×1 at 0.1729 0.9528 0.2553; neighbours 5 O at 1.81–2.13 Å, 1 Fe at 2.73 Å, 1 Mn at 2.79 Å
Mn ×1 at 0.2107 0.8645 0.0062; neighbours 5 O at 1.86–2.26 Å, 2 Mn at 2.72–2.79 Å
Mn ×1 at 0.0961 0.7109 0.8658; neighbours 4 O at 1.79–2.02 Å, 1 Mn at 2.72 Å
Mn ×1 at 0.8088 0.2758 0.4050; neighbours 5 O at 2.02–2.62 Å
Fe ×1 at 0.9726 0.3386 0.6214; neighbours 5 O at 1.79–2.19 Å
Fe ×1 at 0.8114 0.0193 0.2227; neighbours 4 O at 1.83–1.92 Å, 1 Mn at 2.73 Å
Ag ×1 at 0.7388 0.9930 0.8735; neighbours 5 O at 2.25–2.69 Å
Ag ×1 at 0.9322 0.9296 0.6023; neighbours 4 O at 2.20–2.61 Å
P ×1 at 0.7402 0.5732 0.1208; neighbours 2 O at 1.52–1.55 Å
P ×1 at 0.6696 0.3080 0.9518; neighbours 4 O at 1.50–1.62 Å
P ×1 at 0.3434 0.1999 0.9464; neighbours 3 O at 1.52–1.62 Å
P ×1 at 0.7387 0.6828 0.4942; neighbours 4 O at 1.50–1.63 Å
P ×1 at 0.3271 0.6818 0.5491; neighbours 4 O at 1.50–1.58 Å
P ×1 at 0.3349 0.3795 0.4949; neighbours 4 O at 1.49–1.64 Å
O ×1 at 0.4158 0.0517 0.9001; neighbours 1 P at 1.52 Å, 1 Mn at 2.26 Å, 1 Ag at 2.32 Å
O ×1 at 0.8419 0.3547 0.8219; neighbours 1 P at 1.51 Å, 1 Fe at 1.96 Å, 1 Na at 3.00 Å
O ×1 at 0.5111 0.3157 0.8671; neighbours 2 P at 1.62 Å
O ×1 at 0.2920 0.1741 0.1164; neighbours 1 P at 1.53 Å, 1 Mn at 2.13 Å, 1 Na at 2.50 Å
O ×1 at 0.0498 0.0076 0.0969; neighbours 1 Fe at 1.84 Å, 2 Mn at 1.87–1.89 Å
O ×1 at 0.3039 0.7986 0.1787; neighbours 2 Mn at 1.81–1.86 Å
O ×1 at 0.2962 0.6813 0.9457; neighbours 2 Mn at 1.82–1.90 Å, 2 Na at 2.25–2.38 Å
O ×1 at 0.0440 0.9081 0.8772; neighbours 2 Mn at 1.79–1.92 Å, 1 Ag at 2.25 Å
O ×1 at 0.8227 0.6704 0.9499; neighbours 1 P at 1.55 Å, 1 Mn at 2.02 Å, 1 Na at 2.36 Å, 1 Ag at 2.69 Å
O ×1 at 0.1888 0.4094 0.4058; neighbours 1 P at 1.52 Å, 1 Fe at 2.19 Å, 1 Na at 2.25 Å
O ×1 at 0.5971 0.4239 0.0356; neighbours 1 P at 1.50 Å, 2 Na at 2.36–2.37 Å
O ×1 at 0.6874 0.1322 0.0618; neighbours 1 P at 1.53 Å, 1 Fe at 1.90 Å, 1 Ag at 2.53 Å
O ×1 at 0.2624 0.8471 0.4459; neighbours 1 P at 1.51 Å, 1 Mn at 1.98 Å, 1 Ag at 2.61 Å
O ×1 at 0.3848 0.5573 0.4673; neighbours 2 P at 1.55–1.64 Å
O ×1 at 0.8982 0.4532 0.1849; neighbours 1 P at 1.52 Å, 1 Mn at 2.13 Å, 1 Na at 2.69 Å
O ×1 at 0.2274 0.3089 0.6615; neighbours 1 P at 1.52 Å, 1 Fe at 2.01 Å
O ×1 at 0.8920 0.1775 0.6028; neighbours 1 Fe at 1.79 Å, 1 Mn at 2.02 Å, 2 Ag at 2.20–2.57 Å
O ×1 at 0.8000 0.5101 0.4999; neighbours 1 P at 1.51 Å, 1 Fe at 2.02 Å, 1 Mn at 2.62 Å
O ×1 at 0.5221 0.2934 0.4421; neighbours 1 P at 1.49 Å, 1 Mn at 2.05 Å
O ×1 at 0.9140 0.0742 0.3402; neighbours 1 Fe at 1.83 Å, 2 Mn at 2.09–2.11 Å, 1 Ag at 2.41 Å
O ×1 at 0.7456 0.8026 0.3318; neighbours 1 P at 1.52 Å, 1 Fe at 1.92 Å
O ×1 at 0.5156 0.6915 0.5841; neighbours 2 P at 1.58–1.63 Å, 1 Na at 2.55 Å
O ×1 at 0.1902 0.6212 0.7014; neighbours 1 P at 1.50 Å, 1 Mn at 1.97 Å
O ×1 at 0.8253 0.7258 0.5896; neighbours 1 P at 1.50 Å, 1 Ag at 2.23 Å, 1 Na at 2.32 Å
Volume 289.6 Å³ per formula unit, formation energy -1.896 eV/atom

NaAgMn2FeP3O12
Space group C2 (No. 5), 80 atoms in the conventional cell
Cell: a = 11.998 Å, b = 12.592 Å, c = 6.475 Å, β = 114.34 °
Na ×4 at 0.5000 0.0013 0.2503; neighbours 8 O at 2.29–3.04 Å
Mn ×2 at 0.5000 0.7679 0.5000; neighbours 6 O at 2.18–2.23 Å
Mn ×2 at 0.5000 0.2313 0.0000; neighbours 6 O at 2.17–2.27 Å
Mn ×4 at 0.7802 0.1540 0.6122; neighbours 6 O at 2.03–2.26 Å
Fe ×4 at 0.2226 0.8411 0.8823; neighbours 6 O at 1.94–2.11 Å
Ag ×2 at 0.5000 0.4919 0.5000; neighbours 6 O at 2.56–2.70 Å
Ag ×2 at 0.5000 0.5179 0.0000; neighbours 4 O at 2.34–2.63 Å
P ×2 at 0.5000 0.2152 0.5000; neighbours 4 O at 1.51–1.57 Å
P ×2 at 0.5000 0.7898 0.0000; neighbours 4 O at 1.53 Å
P ×4 at 0.2365 0.8890 0.3755; neighbours 4 O at 1.52–1.56 Å
P ×4 at 0.7620 0.1083 0.1191; neighbours 4 O at 1.52–1.56 Å
O ×4 at 0.2230 0.8263 0.5682; neighbours 1 P at 1.54 Å, 1 Fe at 2.04 Å, 1 Mn at 2.26 Å
O ×4 at 0.7742 0.1795 0.9354; neighbours 1 P at 1.54 Å, 1 Fe at 2.11 Å, 1 Mn at 2.15 Å
O ×4 at 0.5950 0.1426 0.4777; neighbours 1 P at 1.51 Å, 1 Mn at 2.03 Å, 2 Na at 2.29–3.04 Å
O ×4 at 0.3979 0.8653 0.9961; neighbours 1 P at 1.54 Å, 1 Fe at 1.94 Å, 2 Na at 2.34–2.93 Å
O ×4 at 0.4609 0.7208 0.7868; neighbours 1 P at 1.53 Å, 2 Mn at 2.16–2.18 Å
O ×4 at 0.5491 0.2879 0.7151; neighbours 1 P at 1.57 Å, 1 Fe at 2.02 Å, 1 Mn at 2.27 Å
O ×4 at 0.8427 0.1566 0.3519; neighbours 1 P at 1.54 Å, 2 Mn at 2.11–2.23 Å, 1 Ag at 2.70 Å
O ×4 at 0.6723 0.3275 0.1476; neighbours 1 P at 1.56 Å, 1 Fe at 2.05 Å, 1 Mn at 2.24 Å
O ×4 at 0.6285 0.9027 0.5722; neighbours 1 P at 1.52 Å, 1 Mn at 2.21 Å, 2 Na at 2.37–2.59 Å
O ×4 at 0.3724 0.0999 0.9252; neighbours 1 P at 1.52 Å, 1 Mn at 2.17 Å, 2 Na at 2.38–2.57 Å
O ×4 at 0.8333 0.9943 0.6519; neighbours 1 P at 1.54 Å, 1 Mn at 2.09 Å, 2 Ag at 2.34–2.57 Å
O ×4 at 0.1844 0.9958 0.8838; neighbours 1 P at 1.56 Å, 1 Fe at 2.00 Å, 2 Ag at 2.56–2.63 Å
Volume 222.8 Å³ per formula unit, formation energy -2.298 eV/atom